## Relaxed crystal structure (calculated, from a machine-learned potential, ±0.03 eV per atom)

### Fe3O4F2
Space group Pc (No. 7), 18 atoms in the conventional cell
Cell: a = 7.416 Å, b = 4.556 Å, c = 5.528 Å, β = 94.08 °
Fe ×2 at 0.8387 0.2077 0.3363; neighbours 4 O at 1.80–1.88 Å, 2 F at 2.03–2.13 Å
Fe ×2 at 0.1598 0.2930 0.6641; neighbours 4 O at 1.89–2.01 Å, 2 F at 2.08–2.10 Å
Fe ×2 at 0.5005 0.2614 0.0002; neighbours 4 O at 1.94–2.04 Å, 2 F at 1.98–2.00 Å
O ×2 at 0.6138 0.9436 0.7995; neighbours 3 Fe at 1.80–2.04 Å
O ×2 at 0.9352 0.9547 0.1309; neighbours 3 Fe at 1.80–2.01 Å
O ×2 at 0.3990 0.4464 0.7056; neighbours 3 Fe at 1.91–1.94 Å
O ×2 at 0.0516 0.4331 0.3651; neighbours 3 Fe at 1.88–1.90 Å
F ×2 at 0.2637 0.9508 0.4658; neighbours 3 Fe at 2.00–2.10 Å
F ×2 at 0.7379 0.4619 0.0326; neighbours 3 Fe at 1.98–2.13 Å
Volume 93.1 Å³ per formula unit, formation energy -15.95 eV per formula unit